CuSm3XS7 (P6_3), X = Si, Ge and Sn (computed, ±0.03 eV per atom)

compound,a (Å),c (Å),volume per formula unit (Å³),X–S distance (Å),formation energy from the elements (eV per formula unit)
CuSm3SiS7,9.990,5.665,244.8,2.09,-21.81
CuSm3GeS7,9.988,5.733,247.7,2.17,-20.68
CuSm3SnS7,9.948,5.969,255.8,2.34,-20.45